BaCuSe2O6 polymorphs (calculated, from a machine-learned potential, ±1.5 kcal/mol)

A) P2_1/c, 152.4 Å³ per formula unit, energy above the lowest 0.2 kcal/mol; a = 5.222 Å, b = 13.151 Å, c = 8.879 Å, β = 90.0 °
   Ba: 11 O at 2.77–3.34 Å
   Cu: 5 O at 1.93–2.33 Å
   Se: 3 O at 1.67–1.71 Å
   O: 1 Se at 1.67–1.71 Å, 0 to 1 Cu at 1.93–2.33 Å, 1 to 2 Ba at 2.77–3.34 Å

B) Pmn2_1, 154.8 Å³ per formula unit, energy above the lowest 0.9 kcal/mol; a = 13.305 Å, b = 5.201 Å, c = 8.946 Å
   Ba: 11 O at 2.76–3.19 Å
   Cu: 5 O at 1.93–2.29 Å
   Se: 3 O at 1.66–1.76 Å
   O: 1 Se at 1.66–1.76 Å, 0 to 2 Ba at 2.76–3.19 Å, 0 to 2 Cu at 1.93–2.29 Å

C) C2/c, 162.3 Å³ per formula unit, energy above the lowest 0.0 kcal/mol; a = 7.988 Å, b = 5.145 Å, c = 15.794 Å, β = 90.9 °
   Ba: 10 O at 2.71–3.35 Å
   Cu: 4 O at 1.91–1.95 Å
   Se: 3 O at 1.67–1.71 Å
   O: 1 Se at 1.67–1.71 Å, 0 to 1 Cu at 1.91–1.95 Å, 1 to 3 Ba at 2.71–3.35 Å


BaCuSi2O6 polymorphs

A) I4_1/acd, 137.8 Å³ per formula unit, energy above the lowest 0.0 kcal/mol; a = 9.937 Å, c = 22.323 Å; origin choice 2
   Ba (0.764, 0.000, 0.250): 10 O at 2.65–3.26 Å
   Cu (0.500, 0.750, 0.064): 4 O at 1.92–1.94 Å
   Si (0.724, 0.751, 0.875): 4 O at 1.60–1.64 Å
   O (0.036, 0.058, 0.185): 1 Si at 1.61 Å, 1 Cu at 1.94 Å, 2 Ba at 2.75–3.12 Å
   O (0.191, 0.283, 0.184): 1 Si at 1.60 Å, 1 Cu at 1.92 Å, 2 Ba at 2.65–3.26 Å
   O (0.128, 0.877, 0.107): 2 Si at 1.64 Å, 1 Ba at 2.89 Å

B) I4/mmm, 136.6 Å³ per formula unit, energy above the lowest 2.1 kcal/mol; a = 7.095 Å, c = 10.853 Å
   Ba (0.000, 0.500, 0.750): 12 O at 2.90–3.18 Å
   Cu (0.500, 0.500, 0.628): 4 O at 1.92 Å
   Si (0.774, 0.226, 0.500): 4 O at 1.60–1.63 Å
   O (0.735, 0.000, 0.500): 2 Si at 1.63 Å, 2 Ba at 3.18 Å
   O (0.192, 0.808, 0.873): 1 Si at 1.60 Å, 1 Cu at 1.92 Å, 2 Ba at 2.90 Å

C) I4_1/acd, 135.6 Å³ per formula unit, energy above the lowest 0.8 kcal/mol; a = 9.932 Å, c = 21.988 Å; origin choice 2
   Ba (0.750, 0.500, 0.750): 12 O at 2.79–3.45 Å
   Cu (0.000, 0.750, 0.688): 4 O at 1.93 Å
   Si (0.776, 0.255, 0.625): 4 O at 1.60–1.65 Å
   O (0.842, 0.408, 0.625): 2 Si at 1.65 Å, 2 Ba at 3.04 Å
   O (0.011, 0.556, 0.563): 1 Si at 1.60 Å, 1 Cu at 1.93 Å, 2 Ba at 2.80–2.99 Å
   O (0.898, 0.148, 0.625): 2 Si at 1.62 Å, 2 Ba at 3.45 Å
   O (0.806, 0.262, 0.937): 1 Si at 1.60 Å, 1 Cu at 1.93 Å, 2 Ba at 2.79–3.00 Å


BaDyFe4O7 polymorphs (±7 meV/atom)

a) F-43m, 181.4 Å³ per formula unit, energy above the lowest 34 meV/atom; a = 8.987 Å
   Ba: 12 O at 3.18 Å
   Dy: 6 O at 2.23 Å
   Fe: 4 O at 1.93–2.02 Å
   O: 2 to 4 Fe at 1.93–2.02 Å, 0 to 1 Dy at 2.23 Å, 0 to 2 Ba at 3.18 Å
b) C2, 177.1 Å³ per formula unit, energy above the lowest 5 meV/atom; a = 8.647 Å, b = 9.203 Å, c = 6.131 Å, β = 133.5 °
   Ba: 10 O at 2.69–3.63 Å
   Dy: 6 O at 2.23–2.29 Å
   Fe: 4 O at 1.92–2.04 Å
   O: 2 to 4 Fe at 1.92–2.04 Å, 0 to 1 Dy at 2.23–2.29 Å, 0 to 2 Ba at 2.69–3.63 Å
c) P2_1, 178.1 Å³ per formula unit, energy above the lowest 0 meV/atom; a = 6.212 Å, b = 9.151 Å, c = 6.266 Å, β = 91.0 °
   Ba: 10 O at 2.68–3.61 Å
   Dy: 6 O at 2.24–2.30 Å
   Fe: 4 O at 1.89–2.07 Å
   O: 2 to 4 Fe at 1.89–2.07 Å, 0 to 1 Dy at 2.24–2.30 Å, 0 to 2 Ba at 2.68–3.61 Å